## Relaxed crystal structures (computed, machine-learned potential, ±0.05 eV/atom)

Tm5Rh3
Space group P6_3/mcm (No. 193), 16 atoms in the conventional cell
Cell: a = 8.098 Å, c = 6.130 Å
Tm ×4 at 0.6667 0.3333 0.5000; neighbours 6 Rh at 2.92 Å, 11 Tm at 3.06–4.68 Å
Tm ×6 at 0.7487 0.7487 0.2500; neighbours 5 Rh at 2.82–3.28 Å, 10 Tm at 3.45–3.68 Å
Rh ×6 at 0.3969 0.3969 0.2500; neighbours 9 Tm at 2.82–3.28 Å, 2 Rh at 3.49 Å
Volume 174.0 Å³ per formula unit, formation energy -0.732 eV/atom
Same arrangement of atoms: Ho5Rh3, Tm5Ir3, Er5Rh3, Dy5Rh3

TmRh3
Space group Pm-3m (No. 221), 4 atoms in the conventional cell
Cell: a = 3.969 Å
Tm ×1 at 0.0000 0.0000 0.0000; neighbours 12 Rh at 2.81 Å, 6 Tm at 3.97 Å
Rh ×3 at 0.0000 0.5000 0.5000; neighbours 8 Rh at 2.81 Å, 4 Tm at 2.81 Å
Volume 62.5 Å³ per formula unit, formation energy -0.521 eV/atom
Same arrangement of atoms: RbNp3, LaNp3, Be3Fe, USn3

Tm2RhZn
Space group Fm-3m (No. 225), 16 atoms in the conventional cell
Cell: a = 6.833 Å
Tm ×8 at 0.2500 0.2500 0.2500; neighbours 4 Rh at 2.96 Å, 4 Zn at 2.96 Å, 6 Tm at 3.42 Å
Zn ×4 at 0.5000 0.5000 0.0000; neighbours 8 Tm at 2.96 Å
Rh ×4 at 0.0000 0.5000 0.0000; neighbours 8 Tm at 2.96 Å
Volume 79.8 Å³ per formula unit, formation energy -0.616 eV/atom
Same arrangement of atoms: LiLu2Co, Ba2CdHg, Pm2GaSn, LiEr2Ga